# Relaxed crystal structure (computed, machine-learned potential, ±1.2 kcal/mol per atom)

### BaMn2Sn2
Space group I4/mmm (No. 139), 10 atoms in the conventional cell
Cell: a = 4.702 Å, c = 11.840 Å
Ba ×2 at 0.5000 0.5000 0.5000; neighbours 8 Sn at 3.63 Å, 8 Mn at 3.78 Å, 4 Ba at 4.70 Å
Mn ×4 at 0.5000 0.0000 0.7500; neighbours 4 Sn at 2.79 Å, 4 Mn at 3.33 Å, 4 Ba at 3.78 Å
Sn ×4 at 0.0000 0.0000 0.6235; neighbours 4 Mn at 2.79 Å, 1 Sn at 2.92 Å, 4 Ba at 3.63 Å
Volume 130.9 Å³ per formula unit, formation energy -47 kcal/mol
Same arrangement of atoms: ScCo2Si2, DyMn2Si2, PrMn2Ge2, ErPd2Si2